Crystal structure (calculated, ±0.7 kcal/mol per atom)

Li2NiSi4O10
Space group P-1 (No. 2), 34 atoms in the conventional cell
Cell: a = 6.682 Å, b = 7.390 Å, c = 9.331 Å, α = 105.72 °, β = 97.45 °, γ = 115.70 °
Li ×2; neighbours 4 O at 1.95–2.14 Å
Li ×2; neighbours 4 O at 1.87–2.43 Å
Si ×2; neighbours 4 O at 1.57–1.64 Å
Si ×2; neighbours 4 O at 1.60–1.65 Å
Si ×2; neighbours 4 O at 1.58–1.65 Å
Si ×2; neighbours 4 O at 1.57–1.65 Å
Ni ×2; neighbours 5 O at 2.00–2.17 Å
O ×2; neighbours 2 Si at 1.63 Å, 1 Li at 2.14 Å
O ×2; neighbours 2 Si at 1.64 Å, 1 Li at 2.11 Å
O ×2; neighbours 2 Si at 1.61 Å
O ×2; neighbours 2 Si at 1.64 Å, 1 Li at 2.43 Å
O ×2; neighbours 2 Si at 1.61 Å
O ×2; neighbours 2 Si at 1.65 Å, 1 Li at 1.95 Å
O ×2; neighbours 1 Si at 1.60 Å, 2 Ni at 2.07–2.17 Å, 1 Li at 2.22 Å
O ×2; neighbours 1 Si at 1.57 Å, 1 Ni at 2.00 Å, 1 Li at 2.00 Å
O ×2; neighbours 1 Si at 1.57 Å, 1 Li at 1.87 Å, 1 Ni at 2.02 Å
O ×2; neighbours 1 Si at 1.58 Å, 1 Li at 2.00 Å, 1 Ni at 2.03 Å
Volume 191.6 Å³ per formula unit, formation energy -1093 kcal/mol